Crystal structures (calculated, from a machine-learned potential, ±1.2 kcal/mol per atom)

Pb4SnS5
Space group I4/mmm (No. 139), 20 atoms in the conventional cell
Cell: a = 4.152 Å, c = 29.356 Å
Sn ×2 at 0.0000 0.0000 0.0000; neighbours 6 S at 2.86–2.94 Å
Pb ×4 at 0.0000 0.0000 0.4003; neighbours 6 S at 2.93–2.95 Å
Pb ×4 at 0.5000 0.5000 0.2999; neighbours 6 S at 2.92–3.02 Å
S ×2 at 0.5000 0.5000 0.0000; neighbours 2 Pb at 2.93 Å, 4 Sn at 2.94 Å
S ×4 at 0.5000 0.5000 0.2003; neighbours 6 Pb at 2.92–2.95 Å
S ×4 at 0.0000 0.0000 0.0973; neighbours 1 Sn at 2.86 Å, 5 Pb at 2.94–3.02 Å
Volume 253.1 Å³ per formula unit, formation energy -111 kcal/mol

BaEuYSbO6
Space group F-43m (No. 216), 40 atoms in the conventional cell
Cell: a = 8.322 Å
Ba ×4 at 0.7500 0.7500 0.2500; neighbours 12 O at 2.94 Å
Eu ×4 at 0.2500 0.7500 0.2500; neighbours 12 O at 2.94 Å
Y ×4 at 0.5000 0.0000 0.0000; neighbours 6 O at 2.19 Å
Sb ×4 at 0.5000 0.5000 0.0000; neighbours 6 O at 1.97 Å
O ×24 at 0.7636 0.5000 0.5000; neighbours 1 Sb at 1.97 Å, 1 Y at 2.19 Å, 2 Eu at 2.94 Å, 2 Ba at 2.94 Å
Volume 144.1 Å³ per formula unit, formation energy -697 kcal/mol

SrMn3P3O12
Space group Imma (No. 74), 76 atoms in the conventional cell
Cell: a = 10.224 Å, b = 13.820 Å, c = 6.594 Å
Sr ×4 at 0.5000 0.7500 0.1046; neighbours 8 O at 2.65–2.70 Å
Mn ×8 at 0.2500 0.8677 0.7500; neighbours 6 O at 2.12–2.18 Å
Mn ×4 at 0.5000 0.0000 0.5000; neighbours 6 O at 1.92–2.23 Å
P ×4 at 0.5000 0.7500 0.5911; neighbours 4 O at 1.52–1.55 Å
P ×8 at 0.2500 0.0737 0.7500; neighbours 4 O at 1.52–1.57 Å
O ×8 at 0.5000 0.6599 0.4586; neighbours 1 P at 1.52 Å, 1 Mn at 2.23 Å, 1 Sr at 2.65 Å
O ×8 at 0.3825 0.7500 0.7386; neighbours 1 P at 1.55 Å, 2 Mn at 2.12 Å, 1 Sr at 2.70 Å
O ×16 at 0.2950 0.1343 0.9283; neighbours 1 P at 1.52 Å, 1 Mn at 2.17 Å, 1 Sr at 2.65 Å
O ×16 at 0.1380 0.9998 0.8022; neighbours 1 P at 1.57 Å, 2 Mn at 1.92–2.18 Å
Volume 232.9 Å³ per formula unit, formation energy -1167 kcal/mol

Sr2BN2Br
Space group R-3m (No. 166), 18 atoms in the conventional cell
Cell: a = 4.098 Å, c = 26.384 Å
Sr ×6 at 0.0000 0.0000 0.2486; neighbours 3 N at 2.50 Å, 3 Br at 3.25 Å
B ×3 at 0.3333 0.6667 0.1667; neighbours 2 N at 1.34 Å
Br ×3 at 0.0000 0.0000 0.0000; neighbours 6 Sr at 3.25 Å
N ×6 at 0.3333 0.6667 0.1157; neighbours 1 B at 1.34 Å, 3 Sr at 2.50 Å
Volume 127.9 Å³ per formula unit, formation energy -216 kcal/mol

Ta5Sb4
Space group I4/m (No. 87), 18 atoms in the conventional cell
Cell: a = 10.192 Å, c = 3.562 Å
Ta ×8 at 0.3126 0.3707 0.0000; neighbours 5 Sb at 2.77–2.83 Å, 8 Ta at 2.93–3.56 Å
Ta ×2 at 0.5000 0.5000 0.5000; neighbours 10 Ta at 2.93–3.56 Å, 4 Sb at 3.06 Å
Sb ×8 at 0.0508 0.2961 0.0000; neighbours 6 Ta at 2.77–3.06 Å
Volume 185.0 Å³ per formula unit, formation energy -61 kcal/mol

C2TeN4Se2Cl2
Space group P-1 (No. 2), 22 atoms in the conventional cell
Cell: a = 6.274 Å, b = 6.760 Å, c = 10.515 Å, α = 98.67 °, β = 97.64 °, γ = 92.01 °
Te ×2 at 0.1830 0.7094 0.1451; neighbours 1 N at 1.94 Å, 1 Cl at 2.53 Å, 2 Se at 2.64–2.74 Å
C ×2 at 0.9163 0.1750 0.0995; neighbours 2 N at 1.19–1.28 Å
C ×2 at 0.6076 0.6252 0.3491; neighbours 2 N at 1.17–1.33 Å
Se ×2 at 0.1087 0.9881 0.3360; neighbours 1 N at 2.18 Å, 1 Cl at 2.27 Å, 1 Te at 2.64 Å, 1 Se at 2.64 Å
Se ×2 at 0.5071 0.9699 0.2817; neighbours 1 N at 1.76 Å, 1 Se at 2.64 Å, 1 Te at 2.74 Å
N ×2 at 0.7779 0.1466 0.9972; neighbours 1 C at 1.28 Å, 1 Te at 1.94 Å
N ×2 at 0.0350 0.1977 0.1992; neighbours 1 C at 1.19 Å, 1 Se at 2.18 Å
N ×2 at 0.5811 0.4517 0.3173; neighbours 1 C at 1.17 Å
N ×2 at 0.6444 0.8218 0.3860; neighbours 1 C at 1.33 Å, 1 Se at 1.76 Å
Cl ×2 at 0.7842 0.6461 0.0666; neighbours 1 Te at 2.53 Å
Cl ×2 at 0.1744 0.7362 0.4539; neighbours 1 Se at 2.27 Å
Volume 218.1 Å³ per formula unit, formation energy 121 kcal/mol

ZrMn6Ga2Sn4
Space group P6/mmm (No. 191), 13 atoms in the conventional cell
Cell: a = 5.286 Å, c = 8.973 Å
Zr ×1 at 0.0000 0.0000 0.5000; neighbours 2 Ga at 2.76 Å, 6 Sn at 3.05 Å, 12 Mn at 3.46 Å
Mn ×6 at 0.5000 0.0000 0.7485; neighbours 4 Mn at 2.64 Å, 2 Ga at 2.70 Å, 4 Sn at 2.70–2.72 Å, 2 Zr at 3.46 Å
Ga ×2 at 0.0000 0.0000 0.8074; neighbours 6 Mn at 2.70 Å, 1 Zr at 2.76 Å
Sn ×2 at 0.3333 0.6667 0.0000; neighbours 6 Mn at 2.72 Å, 3 Sn at 3.05 Å
Sn ×2 at 0.3333 0.6667 0.5000; neighbours 6 Mn at 2.70 Å, 3 Sn at 3.05 Å, 3 Zr at 3.05 Å
Volume 217.1 Å³ per formula unit, formation energy -50 kcal/mol

FeBN3O3F4
Space group P2_1/c (No. 14), 48 atoms in the conventional cell
Cell: a = 8.883 Å, b = 7.443 Å, c = 12.266 Å, β = 124.94 °
Fe ×4 at 0.2148 0.2966 0.0343; neighbours 3 N at 1.70 Å, 1 F at 2.00 Å
B ×4 at 0.1707 0.7757 0.2302; neighbours 4 F at 1.37–1.47 Å
N ×4 at 0.3052 0.4104 0.5461; neighbours 1 O at 1.14 Å, 1 Fe at 1.70 Å
N ×4 at 0.1734 0.3098 0.1538; neighbours 1 O at 1.14 Å, 1 Fe at 1.70 Å
N ×4 at 0.3691 0.0397 0.5685; neighbours 1 O at 1.14 Å, 1 Fe at 1.70 Å
O ×4 at 0.8045 0.6851 0.7451; neighbours 1 N at 1.14 Å
O ×4 at 0.3949 0.5361 0.5833; neighbours 1 N at 1.14 Å
O ×4 at 0.4946 0.5524 0.1186; neighbours 1 N at 1.14 Å
F ×4 at 0.1227 0.5600 0.6677; neighbours 1 B at 1.38 Å
F ×4 at 0.0115 0.6566 0.1479; neighbours 1 B at 1.47 Å, 1 Fe at 2.00 Å
F ×4 at 0.6850 0.1994 0.2666; neighbours 1 B at 1.38 Å
F ×4 at 0.7948 0.2178 0.6459; neighbours 1 B at 1.37 Å
Volume 166.2 Å³ per formula unit, formation energy -364 kcal/mol